Relaxed crystal structures (calculated, from a machine-learned potential, ±5 kJ/mol per atom)

### SmOF
Space group F-43m (No. 216), 12 atoms in the conventional cell
Cell: a = 5.500 Å
Sm ×4; neighbours 4 F at 2.38 Å, 4 O at 2.38 Å
O ×4; neighbours 4 Sm at 2.38 Å
F ×4; neighbours 4 Sm at 2.38 Å
Volume 41.6 Å³ per formula unit, formation energy -1181 kJ/mol
Same arrangement of atoms: BaBrCl, SiCN

### NaCaTaP2SO12
Space group Cc (No. 9), 72 atoms in the conventional cell
Cell: a = 14.454 Å, b = 8.573 Å, c = 9.405 Å, β = 119.48 °
Na ×4; neighbours 6 O at 2.24–2.92 Å
Ca ×4; neighbours 6 O at 2.21–2.37 Å
Ta ×4; neighbours 6 O at 1.90–2.04 Å
P ×4; neighbours 4 O at 1.49–1.58 Å
P ×4; neighbours 4 O at 1.47–1.59 Å
S ×4; neighbours 4 O at 1.43–1.51 Å
O ×4; neighbours 1 S at 1.43 Å, 1 Ca at 2.37 Å
O ×4; neighbours 1 P at 1.49 Å, 1 Ca at 2.21 Å, 1 Na at 2.24 Å
O ×4; neighbours 1 P at 1.47 Å, 1 Ca at 2.23 Å
O ×4; neighbours 1 P at 1.59 Å, 1 Ta at 2.00 Å, 1 Na at 2.50 Å
O ×4; neighbours 1 P at 1.57 Å, 1 Ta at 1.95 Å
O ×4; neighbours 1 S at 1.51 Å, 1 Ta at 2.04 Å
O ×4; neighbours 1 P at 1.51 Å, 1 Ca at 2.34 Å, 2 Na at 2.36–2.74 Å
O ×4; neighbours 1 P at 1.49 Å, 1 Ca at 2.22 Å, 1 Na at 2.56 Å
O ×4; neighbours 1 S at 1.43 Å, 1 Ca at 2.34 Å
O ×4; neighbours 1 S at 1.51 Å, 1 Ta at 2.04 Å, 1 Na at 2.92 Å
O ×4; neighbours 1 P at 1.58 Å, 1 Ta at 1.90 Å
O ×4; neighbours 1 P at 1.59 Å, 1 Ta at 1.93 Å
Volume 253.7 Å³ per formula unit, formation energy -4438 kJ/mol

### K2YSbO7
Space group P1 (No. 1), 22 atoms in the conventional cell
Cell: a = 7.526 Å, b = 7.587 Å, c = 7.815 Å, α = 64.28 °, β = 64.80 °, γ = 67.81 °
K ×1; neighbours 8 O at 2.67–3.24 Å
K ×1; neighbours 8 O at 2.60–3.27 Å
K ×1; neighbours 8 O at 2.67–2.98 Å
K ×1; neighbours 8 O at 2.72–2.95 Å
Y ×1; neighbours 7 O at 2.12–2.53 Å
Y ×1; neighbours 7 O at 2.14–2.48 Å
Sb ×1; neighbours 6 O at 1.90–2.03 Å
Sb ×1; neighbours 6 O at 1.90–2.04 Å
O ×1; neighbours 1 Sb at 1.96 Å, 3 K at 2.67–2.78 Å
O ×1; neighbours 1 Sb at 1.96 Å, 3 K at 2.66–2.80 Å
O ×1; neighbours 1 Sb at 2.01 Å, 1 Y at 2.28 Å, 2 K at 2.89–2.91 Å
O ×1; neighbours 1 Sb at 2.00 Å, 1 Y at 2.26 Å, 2 K at 2.83–3.06 Å
O ×1; neighbours 1 Sb at 2.04 Å, 2 Y at 2.39–2.53 Å, 1 K at 3.27 Å
O ×1; neighbours 1 Sb at 2.03 Å, 2 Y at 2.39–2.48 Å, 1 K at 3.24 Å
O ×1; neighbours 1 Sb at 1.90 Å, 1 Y at 2.12 Å, 2 K at 2.83–2.98 Å
O ×1; neighbours 1 Sb at 1.90 Å, 1 Y at 2.14 Å, 2 K at 2.73–2.89 Å
O ×1; neighbours 1 Sb at 1.95 Å, 1 Y at 2.28 Å, 2 K at 2.79–2.89 Å
O ×1; neighbours 1 Sb at 1.94 Å, 1 Y at 2.27 Å, 2 K at 2.76–2.95 Å
O ×1; neighbours 2 Y at 2.28–2.33 Å, 2 K at 2.75–3.16 Å
O ×1; neighbours 1 Sb at 1.98 Å, 3 K at 2.67–2.77 Å
O ×1; neighbours 1 Sb at 1.98 Å, 3 K at 2.60–2.77 Å
O ×1; neighbours 2 Y at 2.35 Å, 4 K at 2.80–2.95 Å
Volume 176.7 Å³ per formula unit, formation energy -1658 kJ/mol

### YAuGa
Space group C2/m (No. 12), 12 atoms in the conventional cell
Cell: a = 10.368 Å, b = 4.420 Å, c = 7.053 Å, β = 131.76 °
Y ×4; neighbours 6 Au at 3.02–3.23 Å, 6 Ga at 3.07–3.25 Å, 6 Y at 3.44–4.42 Å
Ga ×4; neighbours 3 Au at 2.55–2.86 Å, 1 Ga at 2.57 Å, 6 Y at 3.07–3.25 Å
Au ×4; neighbours 3 Ga at 2.55–2.86 Å, 1 Au at 2.79 Å, 6 Y at 3.02–3.23 Å
Volume 60.3 Å³ per formula unit, formation energy -252 kJ/mol

### LiAgAu2
Space group P4/mmm (No. 123), 4 atoms in the conventional cell
Cell: a = 3.954 Å, c = 4.031 Å
Li ×1; neighbours 4 Ag at 2.80 Å, 8 Au at 2.82 Å
Ag ×1; neighbours 4 Li at 2.80 Å, 8 Au at 2.82 Å
Au ×2; neighbours 4 Au at 2.80 Å, 4 Li at 2.82 Å, 4 Ag at 2.82 Å
Volume 63.0 Å³ per formula unit, formation energy -99 kJ/mol
Same arrangement of atoms: Ni2PtGa

### NaMg14TiO16
Space group Pmmm (No. 47), 32 atoms in the conventional cell
Cell: a = 4.222 Å, b = 8.402 Å, c = 8.454 Å
Na ×1; neighbours 6 O at 2.11–2.25 Å
Mg ×1; neighbours 6 O at 1.98–2.15 Å
Mg ×1; neighbours 6 O at 1.97–2.20 Å
Mg ×2; neighbours 6 O at 2.06–2.17 Å
Mg ×2; neighbours 6 O at 2.07–2.16 Å
Mg ×2; neighbours 6 O at 2.05–2.15 Å
Mg ×2; neighbours 6 O at 2.06–2.14 Å
Mg ×4; neighbours 6 O at 2.05–2.19 Å
Ti ×1; neighbours 6 O at 2.00–2.11 Å
O ×2; neighbours 1 Ti at 2.00 Å, 5 Mg at 2.12–2.20 Å
O ×2; neighbours 5 Mg at 1.98–2.12 Å, 1 Na at 2.22 Å
O ×4; neighbours 6 Mg at 2.09–2.13 Å
O ×1; neighbours 2 Ti at 2.11 Å, 4 Mg at 2.15 Å
O ×1; neighbours 6 Mg at 2.06–2.14 Å
O ×1; neighbours 6 Mg at 2.05–2.16 Å
O ×1; neighbours 4 Mg at 2.06 Å, 2 Na at 2.11 Å
O ×2; neighbours 1 Ti at 2.08 Å, 5 Mg at 2.11–2.15 Å
O ×2; neighbours 5 Mg at 1.97–2.12 Å, 1 Na at 2.25 Å
Volume 299.9 Å³ per formula unit, formation energy -9362 kJ/mol